## Relaxed crystal structures (computed, ±0.05 eV per atom)

### ZnCu2SnSe3S
Space group P1 (No. 1), 8 atoms in the conventional cell
Cell: a = 5.606 Å, b = 5.613 Å, c = 6.838 Å, α = 114.09 °, β = 113.89 °, γ = 90.21 °
Zn ×1 at 0.2539 0.7372 0.4951; neighbours 1 S at 2.35 Å, 3 Se at 2.44 Å
Cu ×1 at 0.0201 0.0161 0.0141; neighbours 1 S at 2.29 Å, 3 Se at 2.43 Å
Cu ×1 at 0.7278 0.2538 0.4874; neighbours 1 S at 2.28 Å, 3 Se at 2.41 Å
Sn ×1 at 0.4971 0.4947 0.0012; neighbours 1 S at 2.43 Å, 3 Se at 2.53 Å
Se ×1 at 0.8855 0.8904 0.2610; neighbours 2 Cu at 2.43 Å, 1 Zn at 2.45 Å, 1 Sn at 2.54 Å
Se ×1 at 0.1054 0.6255 0.7428; neighbours 2 Cu at 2.43 Å, 1 Zn at 2.44 Å, 1 Sn at 2.53 Å
Se ×1 at 0.6370 0.1107 0.7433; neighbours 2 Cu at 2.41–2.43 Å, 1 Zn at 2.45 Å, 1 Sn at 2.53 Å
S ×1 at 0.3733 0.3716 0.2552; neighbours 2 Cu at 2.28 Å, 1 Zn at 2.35 Å, 1 Sn at 2.43 Å
Volume 175.9 Å³ per formula unit, formation energy -4.49 eV per formula unit

---

### EuMn2As2
Space group P-3m1 (No. 164), 5 atoms in the conventional cell
Cell: a = 4.286 Å, c = 7.187 Å
Eu ×1 at 0.0000 0.0000 0.5000; neighbours 6 As at 3.11 Å, 6 Mn at 3.67 Å, 6 Eu at 4.29 Å
Mn ×2 at 0.6667 0.3333 0.8779; neighbours 4 As at 2.58–2.61 Å, 3 Mn at 3.03 Å, 3 Eu at 3.67 Å
As ×2 at 0.6667 0.3333 0.2370; neighbours 4 Mn at 2.58–2.61 Å, 3 Eu at 3.11 Å
Volume 114.3 Å³ per formula unit, formation energy -4.28 eV per formula unit

---

### Li2V2F7
Space group P-1 (No. 2), 22 atoms in the conventional cell
Cell: a = 5.337 Å, b = 6.670 Å, c = 8.441 Å, α = 70.88 °, β = 74.54 °, γ = 83.61 °
Li ×2 at 0.3416 0.7664 0.9013; neighbours 4 F at 1.80–1.94 Å
Li ×2 at 0.8729 0.9742 0.7529; neighbours 4 F at 1.83–1.92 Å
V ×2 at 0.2917 0.2814 0.8162; neighbours 6 F at 2.01–2.15 Å
V ×2 at 0.8156 0.5179 0.6723; neighbours 6 F at 1.83–2.05 Å
F ×2 at 0.6389 0.8167 0.9476; neighbours 2 Li at 1.82–1.85 Å, 1 V at 2.01 Å
F ×2 at 0.9013 0.3898 0.8902; neighbours 2 V at 1.91–2.13 Å, 1 Li at 1.94 Å
F ×2 at 0.4497 0.5746 0.7736; neighbours 1 Li at 1.88 Å, 2 V at 1.96–2.10 Å
F ×2 at 0.9162 0.7896 0.6240; neighbours 1 V at 1.83 Å, 1 Li at 1.85 Å
F ×2 at 0.6855 0.2409 0.7043; neighbours 1 Li at 1.92 Å, 2 V at 1.96–2.09 Å
F ×2 at 0.1656 0.0075 0.8156; neighbours 2 Li at 1.80–1.83 Å, 1 V at 2.02 Å
F ×2 at 0.1883 0.4253 0.5735; neighbours 3 V at 1.99–2.15 Å
Volume 136.8 Å³ per formula unit, formation energy -33.76 eV per formula unit

---

### DyAs2O2
Space group P1 (No. 1), 20 atoms in the conventional cell
Cell: a = 7.414 Å, b = 7.846 Å, c = 7.910 Å, α = 113.66 °, β = 93.25 °, γ = 117.76 °
Dy ×1 at 0.0783 0.9073 0.2490; neighbours 4 O at 2.13–2.30 Å, 2 As at 3.13–3.15 Å
Dy ×1 at 0.6327 0.8332 0.6921; neighbours 4 O at 2.09–2.48 Å, 3 As at 2.89–3.88 Å
Dy ×1 at 0.1764 0.9319 0.8351; neighbours 5 O at 2.13–2.34 Å, 1 As at 3.81 Å
Dy ×1 at 0.1525 0.3525 0.1892; neighbours 5 O at 2.20–2.38 Å, 1 As at 3.09 Å
As ×1 at 0.1467 0.5026 0.6713; neighbours 1 O at 1.82 Å, 2 As at 2.42–2.60 Å
As ×1 at 0.8370 0.4485 0.4413; neighbours 1 O at 1.78 Å, 2 As at 2.43–2.60 Å
As ×1 at 0.6257 0.8589 0.0941; neighbours 1 O at 1.82 Å, 2 As at 2.43–2.47 Å
As ×1 at 0.5927 0.5479 0.1194; neighbours 2 As at 2.43–2.47 Å, 3 Dy at 3.09–3.81 Å
As ×1 at 0.9898 0.1306 0.6176; neighbours 1 O at 1.90 Å, 1 As at 2.42 Å, 1 Dy at 2.89 Å
As ×1 at 0.7558 0.4044 0.8805; neighbours 1 O at 1.84 Å, 2 As at 2.47–2.50 Å
As ×1 at 0.4973 0.8912 0.3808; neighbours 1 O at 1.81 Å, 2 As at 2.47 Å, 1 Dy at 2.89 Å
As ×1 at 0.5390 0.2568 0.5453; neighbours 3 As at 2.43–2.50 Å, 2 Dy at 3.15–3.88 Å
O ×1 at 0.3130 0.5085 0.5107; neighbours 1 As at 1.82 Å, 2 Dy at 2.28 Å
O ×1 at 0.8667 0.7087 0.5812; neighbours 1 As at 1.78 Å, 2 Dy at 2.30–2.41 Å
O ×1 at 0.9005 0.0788 0.2358; neighbours 1 As at 1.82 Å, 2 Dy at 2.28–2.30 Å
O ×1 at 0.2615 0.1251 0.1446; neighbours 3 Dy at 2.13–2.20 Å
O ×1 at 0.0146 0.1314 0.8581; neighbours 1 As at 1.90 Å, 3 Dy at 2.30–2.48 Å
O ×1 at 0.9448 0.6878 0.9296; neighbours 1 As at 1.84 Å, 2 Dy at 2.23–2.32 Å
O ×1 at 0.2116 0.7039 0.2633; neighbours 1 As at 1.81 Å, 2 Dy at 2.27–2.38 Å
O ×1 at 0.4636 0.9901 0.7611; neighbours 2 Dy at 2.09–2.13 Å
Volume 88.9 Å³ per formula unit, formation energy -9.07 eV per formula unit

---

### CaSiO3
Space group R-3 (No. 148), 30 atoms in the conventional cell
Cell: a = 4.900 Å, c = 14.999 Å
Ca ×6 at 0.3333 0.6667 0.0322; neighbours 9 O at 2.20–3.10 Å
Si ×6 at 0.0000 0.0000 0.1615; neighbours 6 O at 1.79–1.83 Å
O ×18 at 0.7308 0.0701 0.0990; neighbours 2 Si at 1.79–1.83 Å, 3 Ca at 2.20–3.10 Å
Volume 52.0 Å³ per formula unit, formation energy -15.75 eV per formula unit

---

### Tb3Os
Space group Pnma (No. 62), 16 atoms in the conventional cell
Cell: a = 7.369 Å, b = 9.117 Å, c = 6.241 Å
Tb ×8 at 0.1752 0.5623 0.3385; neighbours 3 Os at 2.85–3.16 Å, 11 Tb at 3.42–3.88 Å
Tb ×4 at 0.0373 0.7500 0.8727; neighbours 3 Os at 2.76–3.80 Å, 12 Tb at 3.51–3.99 Å
Os ×4 at 0.3816 0.7500 0.0460; neighbours 9 Tb at 2.76–3.80 Å
Volume 104.8 Å³ per formula unit, formation energy -0.73 eV per formula unit